## Crystal structure (computed, ±1.2 kcal/mol per atom)

LaEuAu2
Space group Fm-3m (No. 225), 16 atoms in the conventional cell
Cell: a = 7.438 Å
La ×4 at 0.5000 0.0000 0.0000; neighbours 8 Au at 3.22 Å, 6 Eu at 3.72 Å
Eu ×4 at 0.0000 0.0000 0.0000; neighbours 8 Au at 3.22 Å, 6 La at 3.72 Å
Au ×8 at 0.2500 0.2500 0.2500; neighbours 4 Eu at 3.22 Å, 4 La at 3.22 Å
Volume 102.9 Å³ per formula unit, formation energy -65 kcal/mol
Same arrangement of atoms: PrYZn2, LiGdIn2, YbYZn2, NaPrTl2